## Relaxed crystal structure (computed, from a machine-learned potential, ±0.05 eV per atom)

CaRhIn4
Space group Pmma (No. 51), 12 atoms in the conventional cell
Cell: a = 8.613 Å, b = 4.184 Å, c = 7.407 Å
Ca ×2 at 0.7500 0.0000 0.8985; neighbours 1 Rh at 3.03 Å, 12 In at 3.23–3.65 Å, 2 Ca at 4.18 Å
In ×2 at 0.5000 0.0000 0.5000; neighbours 2 Rh at 2.58 Å, 8 In at 3.04–3.18 Å, 2 Ca at 3.65 Å
In ×2 at 0.7500 0.5000 0.5663; neighbours 2 Rh at 2.84 Å, 8 In at 3.04–3.27 Å, 2 Ca at 3.23 Å
In ×4 at 0.5637 0.5000 0.1859; neighbours 2 Rh at 2.79 Å, 6 In at 2.96–3.27 Å, 4 Ca at 3.39–3.47 Å
Rh ×2 at 0.7500 0.0000 0.3069; neighbours 8 In at 2.58–2.84 Å, 1 Ca at 3.03 Å
Volume 133.5 Å³ per formula unit, formation energy −2.93 eV per formula unit